Crystal structures (calculated, ±5 kJ/mol per atom)

GaN
Space group P1 (No. 1), 100 atoms in the conventional cell
Cell: a = 10.682 Å, b = 11.421 Å, c = 11.727 Å, α = 89.78 °, β = 86.81 °, γ = 85.37 °
Ga: neighbours 0 to 4 N at 1.84–2.28 Å, 0 to 3 Ga at 2.37–2.48 Å
N: neighbours 0 to 2 N at 1.10–1.53 Å, 0 to 5 Ga at 1.84–2.28 Å
Volume 28.5 Å³ per formula unit, formation energy 24 kJ/mol

Na2LaYP2SO12
Space group P1 (No. 1), 114 atoms in the conventional cell
Cell: a = 8.989 Å, b = 9.062 Å, c = 22.704 Å, α = 90.43 °, β = 90.06 °, γ = 119.57 °
Na: neighbours 5 to 8 O at 2.22–3.03 Å
La: neighbours 7 to 9 O at 2.32–3.13 Å
Y: neighbours 6 to 7 O at 2.17–2.79 Å
P: neighbours 4 O at 1.51–1.57 Å
S: neighbours 4 O at 1.45–1.48 Å
O: neighbours 0 to 1 S at 1.45–1.48 Å, 0 to 2 Y at 2.17–2.79 Å, 0 to 1 P at 1.51–1.57 Å, 0 to 2 Na at 2.22–3.03 Å, 0 to 2 La at 2.32–3.13 Å
Volume 268.1 Å³ per formula unit, formation energy -5222 kJ/mol

HBr
Space group Cm (No. 8), 4 atoms in the conventional cell
Cell: a = 5.551 Å, b = 5.842 Å, c = 3.984 Å, β = 132.92 °
H ×2 at 0.1281 0.0000 0.0125
Br ×2 at 0.3715 0.0000 0.9875
Volume 47.3 Å³ per formula unit, formation energy -51 kJ/mol

ErMoBrO4
Space group P-1 (No. 2), 28 atoms in the conventional cell
Cell: a = 6.815 Å, b = 7.150 Å, c = 10.747 Å, α = 104.48 °, β = 107.26 °, γ = 93.77 °
Er ×2 at 0.6487 0.1184 0.7309
Er ×2 at 0.3845 0.6580 0.7688
Mo ×2 at 0.7310 0.8121 0.1333
Mo ×2 at 0.7737 0.5950 0.6269
Br ×2 at 0.2596 0.9955 0.5194
Br ×2 at 0.1873 0.7121 0.9794
O ×2 at 0.6678 0.7261 0.9575
O ×2 at 0.9996 0.8724 0.2071
O ×2 at 0.6236 0.6436 0.2019
O ×2 at 0.4018 0.9855 0.8218
O ×2 at 0.0407 0.6595 0.6685
O ×2 at 0.7262 0.4107 0.7002
O ×2 at 0.6683 0.5091 0.4490
O ×2 at 0.6535 0.7925 0.7028
Volume 119.7 Å³ per formula unit, formation energy -1738 kJ/mol

Nd2Fe4Co13
Space group R3m (No. 160), 57 atoms in the conventional cell
Cell: a = 8.386 Å, c = 12.267 Å
Nd ×3 at 0.0000 0.0000 0.6571
Nd ×3 at 0.0000 0.0000 0.3435
Fe ×9 at 0.1648 0.8352 0.8337
Fe ×3 at 0.0000 0.0000 0.0932
Co ×18 at 0.6201 0.9530 0.6667
Co ×9 at 0.8321 0.1679 0.5114
Co ×9 at 0.1664 0.8336 0.4891
Co ×3 at 0.0000 0.0000 0.9035
Volume 249.0 Å³ per formula unit, formation energy -124 kJ/mol

Li2Mn3B3O9
Space group P1 (No. 1), 34 atoms in the conventional cell
Cell: a = 5.186 Å, b = 5.708 Å, c = 12.130 Å, α = 92.35 °, β = 101.67 °, γ = 90.35 °
Li ×1 at 0.9079 0.1891 0.4817
Li ×1 at 0.7735 0.4587 0.8388
Li ×1 at 0.2333 0.4975 0.1546
Li ×1 at 0.5803 0.8761 0.8163
Mn ×1 at 0.0430 0.0287 0.7129
Mn ×1 at 0.3029 0.2771 0.9562
Mn ×1 at 0.3745 0.3684 0.3851
Mn ×1 at 0.6191 0.6509 0.6048
Mn ×1 at 0.6994 0.7027 0.0506
Mn ×1 at 0.9447 0.9697 0.2776
B ×1 at 0.4718 0.1578 0.6034
B ×1 at 0.8436 0.1868 0.0503
B ×1 at 0.8095 0.4752 0.2735
B ×1 at 0.1989 0.5284 0.7371
B ×1 at 0.1523 0.7850 0.9421
B ×1 at 0.5095 0.8702 0.3932
O ×1 at 0.3410 0.0403 0.3417
O ×1 at 0.7337 0.0465 0.1167
O ×1 at 0.2086 0.1623 0.5917
O ×1 at 0.1131 0.2071 0.0673
O ×1 at 0.5949 0.2954 0.5352
O ×1 at 0.9737 0.3415 0.3489
O ×1 at 0.6876 0.3184 0.9691
O ×1 at 0.1072 0.3587 0.8016
O ×1 at 0.5416 0.4669 0.2624
O ×1 at 0.4635 0.5642 0.7458
O ×1 at 0.9223 0.6121 0.2028
O ×1 at 0.3005 0.6133 0.0059
O ×1 at 0.0160 0.6720 0.6783
O ×1 at 0.3926 0.6849 0.4395
O ×1 at 0.8872 0.7773 0.9194
O ×1 at 0.7717 0.8916 0.4085
O ×1 at 0.2933 0.9560 0.8982
O ×1 at 0.6294 0.0164 0.6789
Volume 175.7 Å³ per formula unit, formation energy -3947 kJ/mol